Relaxed crystal structure (calculated, ±0.7 kcal/mol per atom)

### BaMgV4O8
Space group P-31m (No. 162), 14 atoms in the conventional cell
Cell: a = 5.365 Å, c = 7.230 Å
Ba ×1 at 0.0000 0.0000 0.0000; neighbours 12 O at 2.89–3.10 Å
Mg ×1 at 0.0000 0.0000 0.5000; neighbours 6 O at 2.12 Å
V ×4 at 0.3333 0.6667 0.7431; neighbours 4 O at 1.86–1.90 Å
O ×6 at 0.3154 0.3154 0.6764; neighbours 2 V at 1.90 Å, 1 Mg at 2.12 Å, 1 Ba at 2.89 Å
O ×2 at 0.3333 0.6667 0.0000; neighbours 2 V at 1.86 Å, 3 Ba at 3.10 Å
Volume 180.2 Å³ per formula unit, formation energy -815 kcal/mol